## Relaxed crystal structures (computed, from a machine-learned potential, ±1.2 kcal/mol per atom)

Ba3In3N5
Space group P-1 (No. 2), 22 atoms in the conventional cell
Cell: a = 6.488 Å, b = 7.770 Å, c = 9.403 Å, α = 107.95 °, β = 104.84 °, γ = 95.10 °
Ba ×2; neighbours 5 N at 2.65–3.41 Å
Ba ×2; neighbours 6 N at 2.61–3.36 Å
Ba ×2; neighbours 7 N at 2.72–3.63 Å
In ×2; neighbours 4 N at 2.13–2.23 Å
In ×2; neighbours 4 N at 2.16–2.26 Å
In ×2; neighbours 4 N at 2.14–2.23 Å
N ×2; neighbours 3 In at 2.16–2.19 Å, 4 Ba at 2.88–3.41 Å
N ×2; neighbours 2 In at 2.17–2.22 Å, 3 Ba at 2.65–2.82 Å
N ×2; neighbours 2 In at 2.19–2.23 Å, 4 Ba at 2.71–2.96 Å
N ×2; neighbours 3 In at 2.16–2.26 Å, 3 Ba at 2.85–3.24 Å
N ×2; neighbours 2 In at 2.13 Å, 4 Ba at 2.61–3.63 Å
Volume 214.3 Å³ per formula unit, formation energy -88 kcal/mol

LiMn2B2O6
Space group P1 (No. 1), 66 atoms in the conventional cell
Cell: a = 5.141 Å, b = 11.297 Å, c = 13.650 Å, α = 113.28 °, β = 90.73 °, γ = 102.72 °
Li: neighbours 4 to 5 O at 1.85–2.48 Å
Mn: neighbours 5 O at 1.87–2.30 Å
B: neighbours 3 O at 1.32–1.44 Å
O: neighbours 1 B at 1.32–1.44 Å, 1 to 2 Mn at 1.87–2.30 Å, 0 to 2 Li at 1.85–2.48 Å
Volume 117.6 Å³ per formula unit, formation energy -602 kcal/mol

ErS2
Space group P1 (No. 1), 6 atoms in the conventional cell
Cell: a = 4.878 Å, b = 5.267 Å, c = 5.451 Å, α = 103.14 °, β = 93.31 °, γ = 97.82 °
Er ×1; neighbours 7 S at 2.68–2.91 Å
Er ×1; neighbours 7 S at 2.64–2.94 Å
S ×1; neighbours 4 Er at 2.64–2.90 Å
S ×1; neighbours 1 S at 2.09 Å, 3 Er at 2.76–2.94 Å
S ×1; neighbours 4 Er at 2.68–2.80 Å
S ×1; neighbours 1 S at 2.09 Å, 3 Er at 2.70–2.83 Å
Volume 67.3 Å³ per formula unit, formation energy -129 kcal/mol

LiH4NSO4
Space group Pna2_1 (No. 33), 44 atoms in the conventional cell
Cell: a = 8.759 Å, b = 9.040 Å, c = 5.212 Å
Li ×4; neighbours 4 O at 1.89–1.92 Å
H ×4; neighbours 1 N at 1.03 Å
H ×4; neighbours 1 N at 1.02 Å
H ×4; neighbours 1 N at 1.03 Å
H ×4; neighbours 1 N at 1.02 Å
S ×4; neighbours 4 O at 1.46–1.48 Å
N ×4; neighbours 4 H at 1.02 Å
O ×4; neighbours 1 S at 1.46 Å, 1 Li at 1.89 Å
O ×4; neighbours 1 S at 1.47 Å, 1 Li at 1.90 Å
O ×4; neighbours 1 S at 1.48 Å, 1 Li at 1.92 Å
O ×4; neighbours 1 S at 1.48 Å, 1 Li at 1.91 Å
Volume 103.2 Å³ per formula unit, formation energy -334 kcal/mol